## Lowest-energy products of mixtures of solids, 0 K (computed, from a machine-learned potential)

3 TlCl + Ac → 3 Tl + AcCl3   -120 ± 3 kcal/mol
5 TiF4 + 2 Nb → Nb2F5 + 5 TiF3   -118 ± 12 kcal/mol
Ho2Se3 + Pt: no products of lower energy found
NH3 + 2 Pr → PrH3 + PrN   -98 ± 12 kcal/mol
CrBr3 + Tl → CrBr2 + TlBr   -16 ± 2 kcal/mol
GdBr3 + NiBr2: no products of lower energy found

* * *

TlCl + GdCl3: no products of lower energy found
Pr2Se3 + Rh2Se3: no products of lower energy found

* * *

TlCl + Ni: no products of lower energy found
SnF4 + 4 Cs → Sn + 4 CsF   -975 ± 17 kJ/mol
TlCl + HfCl4: no products of lower energy found
3 VCl5 + 5 Sc → 3 V + 5 ScCl3   -2957 ± 40 kJ/mol

* * *

TlCl + HoCl3: no products of lower energy found

TcS2 + P2S5: no products of lower energy found

PbS + RuS2: no products of lower energy found

Li3N + NdN: no products of lower energy found

TmCl3 + NiCl2: no products of lower energy found

3 CuCl2 + 2 Tm = 3 Cu + 2 TmCl3
Formation energies (kJ/mol): CuCl2 -218.3; Tm 0.0; Cu 0.0; TmCl3 -1002.9.
ΔE = 3×(0.0) + 2×(-1002.9) − 3×(-218.3) − 2×(0.0) ≈ -1351 ± 20 kJ/mol

* * *

## Bond lengths by coordination number

Tl(III)–Cl: neighbours 6; average length, median 2.55 Å; average length, middle 80% 2.54–2.59 Å; crystals 20; example Cs2NaTlCl6.

* * *

## QTlCl3 (Fm-3m), Q = K, Rb and Cs (±3 kJ/mol per atom)

- KTlCl3: a 10.953 Å, energy of formation -666 kJ/mol
- RbTlCl3: a 10.958 Å, energy of formation -694 kJ/mol
- CsTlCl3: a 11.001 Å, energy of formation -732 kJ/mol

* * *

## Polymorphs of TlCl3 (±7 meV/atom)

A) P2_1/c, 108.3 Å³ per formula unit, relative energy 31 meV/atom; a = 5.881 Å, b = 10.446 Å, c = 7.056 Å, β = 91.2 °
   Tl (0.929, 0.569, 0.751): 5 Cl at 2.36–2.76 Å
   Cl (0.729, 0.765, 0.766): 1 Tl at 2.36 Å
   Cl (0.765, 0.404, 0.954): 2 Tl at 2.45–2.74 Å
   Cl (0.741, 0.069, 0.954): 2 Tl at 2.45–2.76 Å

B) C2/m, 107.3 Å³ per formula unit, relative energy 0 meV/atom; a = 6.507 Å, b = 11.257 Å, c = 6.234 Å, β = 109.9 °
   Tl (0.500, 0.666, 0.000): 6 Cl at 2.57 Å
   Cl (0.754, 0.826, 0.248): 2 Tl at 2.57 Å
   Cl (0.231, 0.000, 0.253): 2 Tl at 2.58 Å

* * *

## Polymorphs of TlCaCl5O7 (±2 kcal/mol)

1) P-1, 266.9 Å³ per formula unit, relative energy 0.0 kcal/mol
   Ca: 6 O at 2.29–2.67 Å, 4 Cl at 2.93–3.55 Å
   Tl: 4 O at 2.08–2.27 Å, 4 Cl at 3.07–3.56 Å
   Cl: 1 to 2 O at 1.47–1.69 Å, 0 to 2 Tl at 3.07–3.56 Å, 0 to 2 Ca at 2.93–3.55 Å
   O: 0 to 1 Cl at 1.47–1.69 Å, 0 to 2 Tl at 2.08–2.27 Å, 0 to 2 Ca at 2.29–2.67 Å

2) P1, 285.4 Å³ per formula unit, relative energy 30.3 kcal/mol
   Ca: 3 to 4 O at 2.27–2.35 Å, 6 to 7 Cl at 2.67–3.59 Å
   Tl: 1 O at 2.76–2.83 Å, 3 to 4 Cl at 2.91–3.43 Å
   Cl: 0 to 2 O at 1.55–1.74 Å, 0 to 2 Ca at 2.67–3.59 Å, 0 to 2 Tl at 2.91–3.43 Å
   O: 0 to 2 Cl at 1.55–1.74 Å, 0 to 2 Ca at 2.27–2.35 Å, 0 to 2 O at 1.44 Å, 0 to 1 Tl at 2.76–2.83 Å

* * *

## Polymorphs of Tl3Cl (±3 kJ/mol)

A) Pm-3m, 111.1 Å³ per formula unit, energy above the lowest 0.0 kJ/mol
   Tl: 4 Cl at 3.40 Å
   Cl: 12 Tl at 3.40 Å

B) P6_3/mmc, 111.6 Å³ per formula unit, energy above the lowest 0.7 kJ/mol
   Tl: 4 Cl at 3.29–3.52 Å
   Cl: 12 Tl at 3.29–3.52 Å

* * *

## Lowest-energy products of mixtures of solids, 0 K

TlCl3 + GdCl3: no products of lower energy found
6 CuTe + 4 Al ⟶ Cu3Al + 3 CuAlTe2   -5.07 ± 0.6 eV
EuBr2 + GdBr3: no products of lower energy found
2 HBr + Cd ⟶ H2 + CdBr2   -2.01 ± 0.3 eV
Np2S5 + BeS: no products of lower energy found
CeTe2 + Gd ⟶ CeTe + GdTe   -1.92 ± 0.15 eV
CoO + CeO2: no products of lower energy found
HgCl2 + PbCl2: no products of lower energy found
3 SnS + 8 Cu ⟶ 2 Cu3Sn + Cu2SnS3   -0.24 ± 0.5 eV
HfBr4 + 4 Na ⟶ Hf + 4 NaBr   -7.38 ± 0.18 eV